L3Ir4Ge13 (Pm-3n), L = Nd, Sm, Gd, Ho, Er and Lu (calculated, ±1.2 kcal/mol per atom)

- Nd3Ir4Ge13: a 9.000 Å, volume per formula unit 364.5 Å³, energy of formation −259 kcal/mol
- Sm3Ir4Ge13: a 8.970 Å, volume per formula unit 360.8 Å³, energy of formation −258 kcal/mol
- Gd3Ir4Ge13: a 8.948 Å, volume per formula unit 358.2 Å³, energy of formation −253 kcal/mol
- Ho3Ir4Ge13: a 8.906 Å, volume per formula unit 353.2 Å³, energy of formation −254 kcal/mol
- Er3Ir4Ge13: a 8.895 Å, volume per formula unit 351.8 Å³, energy of formation −250 kcal/mol
- Lu3Ir4Ge13: a 8.867 Å, volume per formula unit 348.6 Å³, energy of formation −232 kcal/mol

---

MgL3 (I4/mmm), L = Y, Zr, Pd, Ag and Cd (±5 kJ/mol per atom)

compound  a (Å)  c (Å)  formation energy (kJ/mol)
MgY3      4.918  9.922  17
MgZr3     4.420  9.104  16
MgPd3     3.936  7.680  -182
MgAg3     4.083  8.181  -52
MgCd3     4.383  8.695  -14

---

MgZ3 (I4/mmm), Z = Ti, Zr and Hf (±0.05 eV/atom)

compound	a (Å)	c (Å)	shortest distance from Z (Å)	formation energy (eV/atom)
MgTi3	4.126	8.528	2.92	0.156
MgZr3	4.420	9.104	3.13	0.041
MgHf3	4.380	9.014	3.10	0.095

---

MgL3 (I4/mmm), L = Cu, Ag and Au

compound: MgCu3, MgAg3, MgAu3
a (Å): 3.747, 4.083, 4.021
c (Å): 7.456, 8.181, 8.243
shortest distance from L (Å): 2.64, 2.89, 2.84
energy of formation (eV/atom): -0.052, -0.135, -0.364

---

MgR3 (I4/mmm), R = Zn, Cd and Hg (±1.2 kcal/mol per atom)

compound,a (Å),c (Å),shortest distance from R (Å),formation energy (kcal/mol)
MgZn3,4.042,7.941,2.83,-1
MgCd3,4.383,8.695,3.09,-3
MgHg3,4.385,8.753,3.10,-13

---

A3Rh4Ge13 (Pm-3n), A = Nd, Sm, Tb, Dy, Tm and Lu (±0.05 eV/atom)

{"compound": "Nd3Rh4Ge13", "a (Å)": "8.976", "volume per formula unit (Å³)": "361.6", "A–Ge distance (Å)": "3.13", "energy of formation (eV/atom)": "-0.596"}
{"compound": "Sm3Rh4Ge13", "a (Å)": "8.945", "volume per formula unit (Å³)": "357.9", "A–Ge distance (Å)": "3.11", "energy of formation (eV/atom)": "-0.593"}
{"compound": "Tb3Rh4Ge13", "a (Å)": "8.903", "volume per formula unit (Å³)": "352.8", "A–Ge distance (Å)": "3.09", "energy of formation (eV/atom)": "-0.587"}
{"compound": "Dy3Rh4Ge13", "a (Å)": "8.891", "volume per formula unit (Å³)": "351.5", "A–Ge distance (Å)": "3.08", "energy of formation (eV/atom)": "-0.586"}
{"compound": "Tm3Rh4Ge13", "a (Å)": "8.860", "volume per formula unit (Å³)": "347.8", "A–Ge distance (Å)": "3.07", "energy of formation (eV/atom)": "-0.564"}
{"compound": "Lu3Rh4Ge13", "a (Å)": "8.840", "volume per formula unit (Å³)": "345.4", "A–Ge distance (Å)": "3.06", "energy of formation (eV/atom)": "-0.535"}